## Crystal structures (computed, from a machine-learned potential, ±0.03 eV/atom)

MgFe2Ta2O8
Space group P1 (No. 1), 13 atoms in the conventional cell
Cell: a = 5.554 Å, b = 5.687 Å, c = 5.830 Å, α = 106.08 °, β = 107.97 °, γ = 112.61 °
Mg ×1; neighbours 6 O at 1.95–2.18 Å
Ta ×1; neighbours 6 O at 1.85–2.14 Å
Ta ×1; neighbours 6 O at 1.86–2.24 Å
Fe ×1; neighbours 6 O at 2.04–2.21 Å
Fe ×1; neighbours 5 O at 1.99–2.58 Å
O ×1; neighbours 2 Ta at 1.96–2.10 Å, 1 Mg at 2.04 Å
O ×1; neighbours 1 Ta at 1.86 Å, 1 Mg at 2.05 Å, 2 Fe at 2.12–2.58 Å
O ×1; neighbours 1 Mg at 1.95 Å, 1 Ta at 1.96 Å, 2 Fe at 2.08–2.21 Å
O ×1; neighbours 2 Ta at 1.89–2.14 Å, 1 Fe at 2.14 Å
O ×1; neighbours 1 Mg at 1.98 Å, 2 Ta at 2.03–2.20 Å, 1 Fe at 2.19 Å
O ×1; neighbours 1 Ta at 1.85 Å, 2 Fe at 1.99–2.13 Å
O ×1; neighbours 1 Fe at 1.99 Å, 2 Ta at 1.99–2.24 Å, 1 Mg at 2.18 Å
O ×1; neighbours 2 Fe at 2.00–2.04 Å, 1 Ta at 2.00 Å, 1 Mg at 2.12 Å
Volume 144.4 Å³ per formula unit, formation energy -2.528 eV/atom

MgFe2Ta2O8
Space group P1 (No. 1), 13 atoms in the conventional cell
Cell: a = 5.054 Å, b = 5.080 Å, c = 6.368 Å, α = 88.76 °, β = 89.71 °, γ = 77.20 °
Mg ×1; neighbours 4 O at 1.90–2.00 Å
Ta ×1; neighbours 6 O at 1.86–2.21 Å
Ta ×1; neighbours 6 O at 1.92–2.06 Å
Fe ×1; neighbours 4 O at 1.96–2.01 Å
Fe ×1; neighbours 6 O at 2.06–2.33 Å
O ×1; neighbours 1 Ta at 1.89 Å, 2 Fe at 1.96–2.13 Å
O ×1; neighbours 2 Ta at 2.00–2.04 Å, 1 Fe at 2.08 Å
O ×1; neighbours 1 Ta at 1.93 Å, 1 Mg at 1.94 Å, 1 Fe at 1.99 Å
O ×1; neighbours 2 Ta at 1.96–2.21 Å, 2 Fe at 2.01–2.30 Å
O ×1; neighbours 2 Ta at 1.97–2.06 Å, 1 Fe at 2.06 Å
O ×1; neighbours 1 Ta at 1.86 Å, 1 Mg at 1.90 Å, 1 Fe at 2.13 Å
O ×1; neighbours 1 Mg at 1.99 Å, 2 Ta at 2.01–2.11 Å, 1 Fe at 2.33 Å
O ×1; neighbours 1 Ta at 1.92 Å, 1 Fe at 1.99 Å, 1 Mg at 2.00 Å
Volume 159.4 Å³ per formula unit, formation energy -2.503 eV/atom

MgFe2Ta2O8
Space group C2 (No. 5), 26 atoms in the conventional cell
Cell: a = 6.095 Å, b = 13.980 Å, c = 4.833 Å, β = 127.20 °
Mg ×2; neighbours 4 O at 1.97–2.01 Å
Ta ×2; neighbours 6 O at 1.87–2.20 Å
Ta ×2; neighbours 6 O at 1.86–2.30 Å
Fe ×2; neighbours 6 O at 2.05–2.25 Å
Fe ×2; neighbours 6 O at 2.04–2.12 Å
O ×4; neighbours 2 Ta at 1.96–2.30 Å, 2 Fe at 2.05–2.11 Å
O ×4; neighbours 1 Ta at 1.86 Å, 1 Mg at 2.01 Å, 1 Fe at 2.12 Å
O ×4; neighbours 2 Ta at 1.96–2.20 Å, 2 Fe at 2.04–2.25 Å
O ×4; neighbours 1 Ta at 1.87 Å, 1 Mg at 1.97 Å, 1 Fe at 2.09 Å
Volume 164.0 Å³ per formula unit, formation energy -2.544 eV/atom

MgFe2Ta2O8
Space group P2 (No. 3), 13 atoms in the conventional cell
Cell: a = 4.925 Å, b = 5.864 Å, c = 5.057 Å, β = 91.24 °
Mg ×1; neighbours 6 O at 1.99–2.14 Å
Ta ×1; neighbours 6 O at 1.88–2.22 Å
Ta ×1; neighbours 6 O at 1.88–2.18 Å
Fe ×1; neighbours 6 O at 2.02–2.28 Å
Fe ×1; neighbours 6 O at 2.06–2.31 Å
O ×2; neighbours 1 Ta at 1.88 Å, 2 Fe at 2.06–2.15 Å
O ×2; neighbours 1 Mg at 1.99 Å, 2 Ta at 1.99–2.18 Å, 1 Fe at 2.31 Å
O ×2; neighbours 1 Ta at 1.88 Å, 2 Fe at 2.02–2.11 Å, 1 Mg at 2.14 Å
O ×2; neighbours 2 Ta at 1.96–2.22 Å, 1 Mg at 2.06 Å, 1 Fe at 2.28 Å
Volume 146.0 Å³ per formula unit, formation energy -2.482 eV/atom

MgFe2Ta2O8
Space group Cm (No. 8), 26 atoms in the conventional cell
Cell: a = 12.698 Å, b = 3.862 Å, c = 7.266 Å, β = 108.17 °
Mg ×2; neighbours 5 O at 1.98–2.10 Å
Ta ×2; neighbours 6 O at 1.86–2.18 Å
Ta ×2; neighbours 6 O at 1.92–2.10 Å
Fe ×2; neighbours 5 O at 1.99–2.50 Å
Fe ×2; neighbours 5 O at 2.01–2.23 Å
O ×2; neighbours 2 Ta at 1.92–2.18 Å, 1 Fe at 1.99 Å
O ×2; neighbours 1 Ta at 1.86 Å, 1 Fe at 2.04 Å, 1 Mg at 2.10 Å
O ×2; neighbours 2 Ta at 1.96 Å, 1 Mg at 2.06 Å, 1 Fe at 2.50 Å
O ×2; neighbours 1 Mg at 1.98 Å, 2 Fe at 2.01 Å, 1 Ta at 2.10 Å
O ×2; neighbours 1 Ta at 2.05 Å, 3 Fe at 2.10 Å
O ×2; neighbours 2 Ta at 1.96 Å, 1 Fe at 2.23 Å
O ×2; neighbours 1 Ta at 1.93 Å, 2 Mg at 2.01 Å
O ×2; neighbours 2 Ta at 1.91–2.10 Å, 1 Fe at 2.05 Å
Volume 169.3 Å³ per formula unit, formation energy -2.525 eV/atom

MgFe2Ti2O6
Space group P1 (No. 1), 11 atoms in the conventional cell
Cell: a = 5.243 Å, b = 5.248 Å, c = 5.711 Å, α = 90.58 °, β = 116.50 °, γ = 119.76 °
Mg ×1; neighbours 6 O at 2.01–2.25 Å
Ti ×1; neighbours 6 O at 2.00–2.10 Å, 1 Ti at 2.36 Å, 1 Fe at 2.80 Å
Ti ×1; neighbours 6 O at 2.00–2.10 Å, 1 Ti at 2.36 Å
Fe ×1; neighbours 6 O at 2.01–2.35 Å, 1 Ti at 2.80 Å
Fe ×1; neighbours 3 O at 1.94 Å
O ×1; neighbours 2 Fe at 1.94–2.31 Å, 2 Ti at 2.08 Å, 1 Mg at 2.21 Å
O ×1; neighbours 2 Fe at 1.95–2.25 Å, 2 Ti at 2.10 Å, 1 Mg at 2.25 Å
O ×1; neighbours 2 Fe at 1.94–2.35 Å, 2 Ti at 2.07 Å, 1 Mg at 2.21 Å
O ×1; neighbours 1 Fe at 2.01 Å, 2 Ti at 2.01 Å, 1 Mg at 2.02 Å
O ×1; neighbours 2 Ti at 2.00 Å, 1 Mg at 2.01 Å, 1 Fe at 2.08 Å
O ×1; neighbours 2 Ti at 2.00 Å, 1 Mg at 2.01 Å, 1 Fe at 2.06 Å
Volume 116.5 Å³ per formula unit, formation energy -2.438 eV/atom

MgFe4TiO8
Space group C2/m (No. 12), 28 atoms in the conventional cell
Cell: a = 10.286 Å, b = 5.895 Å, c = 5.961 Å, β = 125.17 °
Mg ×2; neighbours 6 O at 2.05–2.08 Å
Ti ×2; neighbours 6 O at 1.98 Å
Fe ×4; neighbours 4 O at 1.87–1.91 Å
Fe ×4; neighbours 6 O at 2.02–2.12 Å
O ×8; neighbours 2 Fe at 1.91–2.11 Å, 1 Ti at 1.98 Å, 1 Mg at 2.08 Å
O ×4; neighbours 3 Fe at 1.87–2.02 Å, 1 Mg at 2.05 Å
O ×4; neighbours 3 Fe at 1.90–2.12 Å, 1 Ti at 1.99 Å
Volume 147.7 Å³ per formula unit, formation energy -2.183 eV/atom

Mg14FeTiO16
Space group P4/mmm (No. 123), 32 atoms in the conventional cell
Cell: a = 8.441 Å, c = 4.197 Å
Mg ×2; neighbours 6 O at 2.06–2.10 Å
Mg ×4; neighbours 6 O at 2.10–2.12 Å
Mg ×4; neighbours 6 O at 2.08–2.14 Å
Mg ×4; neighbours 6 O at 2.10–2.12 Å
Ti ×1; neighbours 6 O at 2.10–2.16 Å
Fe ×1; neighbours 6 O at 2.10–2.15 Å
O ×4; neighbours 5 Mg at 2.07–2.10 Å, 1 Fe at 2.15 Å
O ×4; neighbours 5 Mg at 2.06–2.12 Å, 1 Ti at 2.16 Å
O ×4; neighbours 6 Mg at 2.10 Å
O ×1; neighbours 2 Fe at 2.10 Å, 4 Mg at 2.12 Å
O ×2; neighbours 6 Mg at 2.08–2.10 Å
O ×1; neighbours 2 Ti at 2.10 Å, 4 Mg at 2.14 Å
Volume 299.1 Å³ per formula unit, formation energy -2.950 eV/atom
Same arrangement of atoms: CaMg14YO16, Mg14YNbO16, SrMg14TiO16, Mg14HfWO16